Crystal structure (calculated, ±0.03 eV per atom)

Cs2Li3GaO4
Space group Ibam (No. 72), 40 atoms in the conventional cell
Cell: a = 4.992 Å, b = 9.923 Å, c = 11.794 Å
Cs ×8 at 0.2385 0.8721 0.5000; neighbours 10 O at 3.20–3.83 Å
Li ×8 at 0.0000 0.2397 0.2500; neighbours 4 O at 2.01–2.03 Å
Li ×4 at 0.0000 0.0000 0.2500; neighbours 4 O at 1.98 Å
Ga ×4 at 0.5000 0.0000 0.7500; neighbours 4 O at 1.87 Å
O ×16 at 0.2672 0.8823 0.1752; neighbours 1 Ga at 1.87 Å, 3 Li at 1.98–2.03 Å, 5 Cs at 3.20–3.83 Å
Volume 146.0 Å³ per formula unit, formation energy -20.27 eV per formula unit